Crystal structure (computed, machine-learned potential, ±0.7 kcal/mol per atom)

### BaCaGa4O8
Space group Imm2 (No. 44), 28 atoms in the conventional cell
Cell: a = 8.202 Å, b = 9.156 Å, c = 5.145 Å
Ba ×2; neighbours 10 O at 2.74–3.30 Å
Ca ×2; neighbours 8 O at 2.38–3.13 Å
Ga ×8; neighbours 4 O at 1.83 Å
O ×8; neighbours 2 Ga at 1.84 Å, 1 Ca at 2.43 Å, 1 Ba at 2.89 Å
O ×4; neighbours 2 Ga at 1.83 Å, 2 Ba at 2.74–3.30 Å, 1 Ca at 3.13 Å
O ×4; neighbours 2 Ga at 1.84 Å, 1 Ca at 2.38 Å, 1 Ba at 3.01 Å
Volume 193.2 Å³ per formula unit, formation energy -848 kcal/mol